Crystal structure (computed, ±1.2 kcal/mol per atom)

### MoH8N2O5F2
Space group P-1 (No. 2), 36 atoms in the conventional cell
Cell: a = 5.962 Å, b = 7.449 Å, c = 7.687 Å, α = 84.45 °, β = 70.22 °, γ = 86.08 °
Mo ×2; neighbours 5 O at 1.69–1.96 Å, 2 F at 1.97–2.19 Å
H ×2; neighbours 1 N at 1.02 Å
H ×2; neighbours 1 N at 1.03 Å
H ×2; neighbours 1 N at 1.03 Å
H ×2; neighbours 1 N at 1.03 Å
H ×2; neighbours 1 N at 1.03 Å
H ×2; neighbours 1 N at 1.02 Å
H ×2; neighbours 1 N at 1.02 Å
H ×2; neighbours 1 N at 1.03 Å
N ×2; neighbours 4 H at 1.02 Å
N ×2; neighbours 4 H at 1.02 Å
O ×2; neighbours 1 Mo at 1.69 Å
O ×2; neighbours 1 O at 1.47 Å, 1 Mo at 1.96 Å
O ×2; neighbours 1 O at 1.47 Å, 1 Mo at 1.92 Å
O ×2; neighbours 1 O at 1.47 Å, 1 Mo at 1.94 Å
O ×2; neighbours 1 O at 1.47 Å, 1 Mo at 1.95 Å
F ×2; neighbours 1 Mo at 1.97 Å
F ×2; neighbours 1 Mo at 2.19 Å
Volume 159.8 Å³ per formula unit, formation energy -410 kcal/mol